Crystal structures of NbTe2 (computed, machine-learned potential, ±7 meV/atom)

a) P-3m1, 77.7 Å³ per formula unit, relative energy 28 meV/atom
   Nb: 6 Te at 2.79 Å, 6 Nb at 3.64 Å
   Te: 3 Nb at 2.79 Å

b) C2/m, 77.0 Å³ per formula unit, relative energy 0 meV/atom
   Nb: 6 Te at 2.82–2.86 Å, 6 Nb at 3.29–3.62 Å
   Nb: 6 Te at 2.67–2.90 Å, 4 Nb at 3.29–3.62 Å
   Te: 3 Nb at 2.67–2.82 Å
   Te: 3 Nb at 2.84–2.90 Å
   Te: 3 Nb at 2.74–2.86 Å